Crystal structures (calculated, from a machine-learned potential, ±5 kJ/mol per atom)

Rb2H4PSe3O2
Space group Pnnm (No. 58), 48 atoms in the conventional cell
Cell: a = 9.752 Å, b = 12.337 Å, c = 7.465 Å
Rb ×2 at 0.0000 0.0000 0.5000; neighbours 4 O at 2.90 Å, 6 Se at 3.63–4.12 Å
Rb ×2 at 0.0000 0.0000 0.0000; neighbours 4 O at 2.88 Å, 6 Se at 3.68–4.15 Å
Rb ×4 at 0.3901 0.1682 0.0000; neighbours 4 O at 3.27–3.62 Å, 8 Se at 3.58–4.20 Å
P ×4 at 0.3847 0.0081 0.5000; neighbours 3 Se at 2.17–2.20 Å, 1 P at 2.26 Å
H ×8 at 0.8415 0.8159 0.3074; neighbours 1 O at 0.97 Å
H ×8 at 0.9520 0.7635 0.1875; neighbours 1 O at 0.97 Å
Se ×8 at 0.3101 0.9315 0.7427; neighbours 1 P at 2.17 Å, 5 Rb at 3.58–4.20 Å
Se ×4 at 0.3525 0.1843 0.5000; neighbours 1 P at 2.20 Å, 4 Rb at 3.76–4.15 Å
O ×8 at 0.9287 0.8305 0.2483; neighbours 2 H at 0.97 Å, 4 Rb at 2.88–3.62 Å
Volume 224.5 Å³ per formula unit, formation energy -1209 kJ/mol

---

Li3V5O10
Space group P-1 (No. 2), 36 atoms in the conventional cell
Cell: a = 5.024 Å, b = 7.686 Å, c = 10.119 Å, α = 73.80 °, β = 77.29 °, γ = 73.11 °
Li ×2 at 0.9974 0.5017 0.2495; neighbours 6 O at 1.94–2.42 Å
Li ×2 at 0.4802 0.6074 0.0983; neighbours 5 O at 2.05–2.17 Å
Li ×2 at 0.4809 0.6076 0.5983; neighbours 5 O at 2.04–2.17 Å
V ×1 at 0.5000 0.0000 0.0000; neighbours 6 O at 1.98–2.06 Å, 2 V at 2.87 Å
V ×2 at 0.9761 0.3132 0.5607; neighbours 6 O at 1.74–2.11 Å, 1 V at 2.85 Å
V ×2 at 0.0401 0.0976 0.3460; neighbours 6 O at 1.93–2.07 Å, 1 V at 2.87 Å
V ×1 at 0.5000 0.0000 0.5000; neighbours 6 O at 1.98–2.06 Å, 2 V at 2.87 Å
V ×2 at 0.9761 0.3132 0.0609; neighbours 6 O at 1.74–2.11 Å, 1 V at 2.85 Å
V ×2 at 0.0401 0.0973 0.8460; neighbours 6 O at 1.93–2.07 Å, 1 V at 2.87 Å
O ×2 at 0.7731 0.1426 0.0202; neighbours 4 V at 2.01–2.07 Å, 1 Li at 2.17 Å
O ×2 at 0.7731 0.1426 0.5203; neighbours 4 V at 2.01–2.07 Å, 1 Li at 2.17 Å
O ×2 at 0.2134 0.4782 0.0565; neighbours 2 V at 1.85–1.96 Å, 3 Li at 2.04 Å
O ×2 at 0.2137 0.4781 0.5565; neighbours 2 V at 1.85–1.96 Å, 3 Li at 2.04–2.06 Å
O ×2 at 0.2190 0.0574 0.1626; neighbours 4 V at 1.94–2.11 Å
O ×2 at 0.2190 0.0572 0.6626; neighbours 4 V at 1.94–2.11 Å
O ×2 at 0.7426 0.7694 0.1016; neighbours 3 V at 1.93–2.03 Å, 2 Li at 2.07–2.39 Å
O ×2 at 0.7425 0.7696 0.6013; neighbours 3 V at 1.93–2.03 Å, 2 Li at 2.07–2.42 Å
O ×2 at 0.8010 0.3310 0.2273; neighbours 2 V at 1.74–2.07 Å, 2 Li at 1.94–2.08 Å
O ×2 at 0.8015 0.3308 0.7273; neighbours 2 V at 1.74–2.07 Å, 2 Li at 1.94–2.08 Å
Volume 177.5 Å³ per formula unit, formation energy -4317 kJ/mol

---

H9P2NO8
Space group P2_1/c (No. 14), 80 atoms in the conventional cell
Cell: a = 10.105 Å, b = 7.677 Å, c = 9.603 Å, β = 102.93 °
P ×4 at 0.5538 0.3117 0.3046; neighbours 4 O at 1.50–1.56 Å
P ×4 at 0.9233 0.3024 0.1979; neighbours 4 O at 1.50–1.58 Å
H ×4 at 0.4313 0.5292 0.3362; neighbours 1 O at 1.00 Å
H ×4 at 0.5781 0.1875 0.5106; neighbours 1 O at 0.99 Å
H ×4 at 0.7317 0.4509 0.2683; neighbours 1 O at 1.03 Å
H ×4 at 0.0707 0.5046 0.1817; neighbours 1 O at 1.01 Å
H ×4 at 0.8982 0.2083 0.9811; neighbours 1 O at 1.00 Å
H ×4 at 0.8214 0.7286 0.9218; neighbours 1 N at 1.03 Å
H ×4 at 0.7873 0.6410 0.0679; neighbours 1 N at 1.04 Å
H ×4 at 0.6678 0.7616 0.9556; neighbours 1 N at 1.02 Å
H ×4 at 0.8031 0.8580 0.0563; neighbours 1 N at 1.02 Å
N ×4 at 0.7690 0.7477 0.0005; neighbours 4 H at 1.02–1.04 Å
O ×4 at 0.4243 0.3996 0.3354; neighbours 1 H at 1.00 Å, 1 P at 1.56 Å
O ×4 at 0.5856 0.1578 0.4123; neighbours 1 H at 0.99 Å, 1 P at 1.56 Å
O ×4 at 0.6647 0.4531 0.3355; neighbours 1 H at 1.03 Å, 1 P at 1.54 Å
O ×4 at 0.5361 0.2361 0.1579; neighbours 1 P at 1.50 Å
O ×4 at 0.0688 0.3737 0.1924; neighbours 1 H at 1.01 Å, 1 P at 1.58 Å
O ×4 at 0.8916 0.1622 0.0761; neighbours 1 H at 1.00 Å, 1 P at 1.57 Å
O ×4 at 0.8248 0.4526 0.1737; neighbours 1 P at 1.51 Å
O ×4 at 0.9281 0.2051 0.3349; neighbours 1 P at 1.50 Å
Volume 181.5 Å³ per formula unit, formation energy -2854 kJ/mol

---

LuFe5Al7
Space group Imm2 (No. 44), 26 atoms in the conventional cell
Cell: a = 4.999 Å, b = 8.611 Å, c = 8.598 Å
Lu ×2 at 0.5000 0.0000 0.5045; neighbours 10 Al at 2.87–3.19 Å, 10 Fe at 3.19–3.32 Å
Al ×2 at 0.5000 0.0000 0.1603; neighbours 4 Fe at 2.60 Å, 5 Al at 2.68–2.85 Å, 1 Lu at 2.96 Å
Al ×2 at 0.5000 0.0000 0.8382; neighbours 6 Fe at 2.61–2.65 Å, 3 Al at 2.77–2.89 Å, 1 Lu at 2.87 Å
Al ×4 at 0.0000 0.8415 0.9923; neighbours 5 Fe at 2.57–2.65 Å, 4 Al at 2.73–2.78 Å, 1 Lu at 2.94 Å
Al ×2 at 0.0000 0.0000 0.2737; neighbours 4 Fe at 2.49 Å, 6 Al at 2.67–2.78 Å, 2 Lu at 3.19 Å
Al ×4 at 0.5000 0.2923 0.0045; neighbours 5 Fe at 2.48–2.67 Å, 5 Al at 2.67–2.89 Å, 2 Lu at 3.07 Å
Fe ×8 at 0.7519 0.7506 0.2488; neighbours 7 Al at 2.48–2.65 Å, 3 Fe at 2.48–2.52 Å, 2 Lu at 3.26–3.32 Å
Fe ×2 at 0.0000 0.0000 0.7345; neighbours 4 Fe at 2.50 Å, 6 Al at 2.60–2.67 Å, 2 Lu at 3.19 Å
Volume 185.1 Å³ per formula unit, formation energy -447 kJ/mol